Relaxed crystal structure (computed, ±0.03 eV/atom)

Nd2Tc2O7
Space group Fd-3m (No. 227), 88 atoms in the conventional cell, origin choice 2
Cell: a = 10.360 Å
Nd ×16 at 0.0000 0.2500 0.2500; neighbours 8 O at 2.24–2.52 Å
Tc ×16 at 0.5000 0.2500 0.2500; neighbours 6 O at 2.02 Å
O ×48 at 0.8750 0.3750 0.6677; neighbours 2 Tc at 2.02 Å, 2 Nd at 2.52 Å
O ×8 at 0.8750 0.8750 0.8750; neighbours 4 Nd at 2.24 Å
Volume 139.0 Å³ per formula unit, formation energy -2.632 eV/atom